Crystal structures (computed, ±0.03 eV per atom)

### K4V2S4O19
Space group P-1 (No. 2), 58 atoms in the conventional cell
Cell: a = 7.717 Å, b = 10.354 Å, c = 11.917 Å, α = 76.24 °, β = 74.61 °, γ = 71.03 °
K ×2 at 0.1962 0.6503 0.0580; neighbours 10 O at 2.78–3.28 Å
K ×2 at 0.5927 0.9635 0.1574; neighbours 9 O at 2.69–3.32 Å
K ×2 at 0.9348 0.8379 0.4459; neighbours 11 O at 2.71–3.53 Å
K ×2 at 0.3021 0.4542 0.6429; neighbours 10 O at 2.69–3.39 Å
V ×2 at 0.5476 0.7140 0.6993; neighbours 6 O at 1.58–2.41 Å
V ×2 at 0.8817 0.7783 0.8085; neighbours 6 O at 1.58–2.36 Å
S ×2 at 0.9254 0.0036 0.8519; neighbours 4 O at 1.44–1.53 Å
S ×2 at 0.8070 0.4734 0.6379; neighbours 4 O at 1.44–1.57 Å
S ×2 at 0.4204 0.8253 0.5019; neighbours 4 O at 1.44–1.53 Å
S ×2 at 0.2978 0.3216 0.9731; neighbours 4 O at 1.44–1.58 Å
O ×2 at 0.3727 0.1782 0.0302; neighbours 1 S at 1.47 Å, 1 V at 2.36 Å, 2 K at 2.73–2.86 Å
O ×2 at 0.6352 0.5211 0.7390; neighbours 1 S at 1.57 Å, 1 V at 1.87 Å, 2 K at 2.97–3.39 Å
O ×2 at 0.5056 0.8791 0.5775; neighbours 1 S at 1.53 Å, 1 V at 1.96 Å, 1 K at 3.20 Å
O ×2 at 0.2355 0.3260 0.8678; neighbours 1 S at 1.45 Å, 3 K at 2.69–3.15 Å
O ×2 at 0.9899 0.8534 0.9076; neighbours 1 S at 1.51 Å, 1 V at 2.02 Å, 1 K at 2.78 Å
O ×2 at 0.8260 0.6071 0.5670; neighbours 1 S at 1.47 Å, 1 V at 2.41 Å, 2 K at 2.74–3.18 Å
O ×2 at 0.7539 0.3924 0.5760; neighbours 1 S at 1.45 Å, 3 K at 2.77–3.24 Å
O ×2 at 0.4374 0.6817 0.5758; neighbours 1 S at 1.52 Å, 1 V at 2.02 Å, 2 K at 2.75–3.15 Å
O ×2 at 0.1185 0.3740 0.0690; neighbours 1 S at 1.58 Å, 1 V at 1.88 Å, 2 K at 3.08–3.28 Å
O ×2 at 0.0664 0.7104 0.7222; neighbours 1 V at 1.58 Å, 2 K at 2.89–3.53 Å
O ×2 at 0.8283 0.9818 0.7638; neighbours 1 S at 1.53 Å, 1 V at 1.98 Å, 2 K at 3.03–3.26 Å
O ×2 at 0.7923 0.0857 0.9357; neighbours 1 S at 1.44 Å, 2 K at 2.78–2.91 Å
O ×2 at 0.9618 0.3957 0.6951; neighbours 1 S at 1.44 Å, 3 K at 2.76–3.05 Å
O ×2 at 0.2284 0.9027 0.5031; neighbours 1 S at 1.44 Å, 2 K at 2.71–2.84 Å
O ×2 at 0.4149 0.4098 0.9597; neighbours 1 S at 1.44 Å, 2 K at 2.82 Å
O ×2 at 0.7039 0.7815 0.7385; neighbours 2 V at 1.77 Å, 2 K at 3.14–3.48 Å
O ×2 at 0.0805 0.0579 0.7889; neighbours 1 S at 1.44 Å, 2 K at 2.69–2.77 Å
O ×2 at 0.5384 0.8167 0.3864; neighbours 1 S at 1.44 Å, 3 K at 2.74–3.40 Å
O ×2 at 0.3718 0.7398 0.8039; neighbours 1 V at 1.58 Å, 2 K at 3.03–3.32 Å
Volume 428.0 Å³ per formula unit, formation energy −58.58 eV per formula unit

---

### K2Zn2S3O12
Space group P2_13 (No. 198), 76 atoms in the conventional cell
Cell: a = 9.876 Å
K ×4 at 0.1842 0.6842 0.8158; neighbours 15 O at 2.86–3.29 Å
K ×4 at 0.4497 0.0503 0.9497; neighbours 12 O at 2.81–3.51 Å
Zn ×4 at 0.8348 0.8348 0.8348; neighbours 6 O at 2.04–2.07 Å
Zn ×4 at 0.0916 0.0916 0.0916; neighbours 6 O at 2.06–2.12 Å
S ×12 at 0.7807 0.1232 0.0187; neighbours 4 O at 1.46–1.48 Å
O ×12 at 0.7551 0.0957 0.1617; neighbours 1 S at 1.46 Å, 1 Zn at 2.04 Å, 1 K at 2.86 Å
O ×12 at 0.7568 0.9972 0.9426; neighbours 1 S at 1.47 Å, 1 Zn at 2.07 Å, 3 K at 3.07–3.20 Å
O ×12 at 0.5004 0.0786 0.6708; neighbours 1 S at 1.48 Å, 1 Zn at 2.06 Å, 2 K at 2.81–3.29 Å
O ×12 at 0.8117 0.7746 0.4635; neighbours 1 S at 1.47 Å, 1 Zn at 2.12 Å, 3 K at 2.93–3.51 Å
Volume 240.8 Å³ per formula unit, formation energy −35.92 eV per formula unit

---

### K2ZnS2O8
Space group P2_1/c (No. 14), 52 atoms in the conventional cell
Cell: a = 5.314 Å, b = 8.734 Å, c = 16.697 Å, β = 106.46 °
K ×4 at 0.9956 0.3548 0.2277; neighbours 10 O at 2.63–3.48 Å
K ×4 at 0.2131 0.3273 0.9768; neighbours 8 O at 2.73–3.31 Å
Zn ×4 at 0.3830 0.5304 0.6298; neighbours 5 O at 1.98–2.07 Å
S ×4 at 0.4108 0.8855 0.6772; neighbours 4 O at 1.46–1.49 Å
S ×4 at 0.8172 0.3900 0.5717; neighbours 4 O at 1.45–1.49 Å
O ×4 at 0.8239 0.1211 0.9848; neighbours 1 S at 1.47 Å, 1 Zn at 2.07 Å, 1 K at 2.77 Å
O ×4 at 0.3365 0.7340 0.4080; neighbours 1 S at 1.45 Å, 2 K at 2.66–2.74 Å
O ×4 at 0.3962 0.5441 0.2566; neighbours 1 S at 1.48 Å, 1 Zn at 2.03 Å, 2 K at 2.63–3.47 Å
O ×4 at 0.6814 0.8786 0.6731; neighbours 1 S at 1.46 Å, 3 K at 2.75–2.87 Å
O ×4 at 0.2949 0.4603 0.4126; neighbours 1 S at 1.49 Å, 1 Zn at 2.03 Å, 2 K at 2.81–3.18 Å
O ×4 at 0.7588 0.0283 0.3924; neighbours 1 S at 1.46 Å, 3 K at 2.73–3.08 Å
O ×4 at 0.9075 0.8806 0.8736; neighbours 1 S at 1.49 Å, 1 Zn at 2.01 Å, 3 K at 2.80–3.48 Å
O ×4 at 0.6954 0.2729 0.3227; neighbours 1 S at 1.49 Å, 1 Zn at 1.98 Å, 2 K at 2.65–3.31 Å
Volume 185.8 Å³ per formula unit, formation energy −25.58 eV per formula unit

Crystal structure

K2ZrS3O14
Space group P2_1/c (No. 14), 80 atoms in the conventional cell
Cell: a = 7.303 Å, b = 13.386 Å, c = 12.672 Å, β = 93.92 °
K ×4 at 0.2611 0.6435 0.0001
K ×4 at 0.1786 0.2780 0.7645
Zr ×4 at 0.3008 0.9431 0.8323
S ×4 at 0.3124 0.7462 0.7568
S ×4 at 0.0502 0.0137 0.6739
S ×4 at 0.3849 0.1493 0.9904
O ×4 at 0.2631 0.3611 0.5744
O ×4 at 0.4322 0.8977 0.9745
O ×4 at 0.0552 0.9667 0.0034
O ×4 at 0.0531 0.4470 0.8967
O ×4 at 0.0266 0.9834 0.7880
O ×4 at 0.2558 0.9936 0.6714
O ×4 at 0.4462 0.8330 0.7466
O ×4 at 0.4060 0.6632 0.8078
O ×4 at 0.3157 0.0874 0.8959
O ×4 at 0.1834 0.7974 0.8308
O ×4 at 0.3970 0.4969 0.7007
O ×4 at 0.2127 0.7254 0.6577
O ×4 at 0.4121 0.2494 0.9539
O ×4 at 0.0120 0.1179 0.6574
Volume 309.0 Å³ per formula unit, formation energy −35.33 eV per formula unit